Polymorphs of Na3YInP3O12 (computed, ±7 meV/atom)

a) P1, 262.7 Å³ per formula unit, relative energy 1 meV/atom; a = 9.020 Å, b = 9.056 Å, c = 12.863 Å, α = 89.9 °, β = 89.5 °, γ = 89.9 °
   Na: 6 to 8 O at 2.31–3.04 Å
   Y: 6 O at 2.14–2.30 Å
   In: 6 O at 2.05–2.21 Å
   P: 4 O at 1.52–1.55 Å
   O: 1 P at 1.52–1.55 Å, 0 to 1 In at 2.05–2.21 Å, 0 to 3 Na at 2.31–3.04 Å, 0 to 1 Y at 2.14–2.30 Å

b) P1, 261.4 Å³ per formula unit, relative energy 0 meV/atom; a = 9.014 Å, b = 9.031 Å, c = 22.134 Å, α = 89.9 °, β = 90.0 °, γ = 60.5 °
   Na: 5 to 9 O at 2.19–3.02 Å
   Y: 6 to 8 O at 2.12–2.68 Å
   In: 6 O at 2.06–2.25 Å
   P: 4 O at 1.51–1.57 Å
   O: 1 P at 1.51–1.57 Å, 0 to 1 In at 2.06–2.25 Å, 0 to 3 Na at 2.19–3.02 Å, 0 to 2 Y at 2.12–2.68 Å

Polymorphs of Y2Ni2In

a) P4/mbm, 98.7 Å³ per formula unit, relative energy 21 meV/atom; a = 7.345 Å, c = 3.660 Å
   Y (0.177, 0.677, 0.500): 6 Ni at 2.80–2.87 Å, 4 In at 3.27 Å, 7 Y at 3.66–3.83 Å
   In (0.500, 0.500, 0.000): 4 Ni at 2.93 Å, 8 Y at 3.27 Å
   Ni (0.619, 0.119, 0.000): 1 Ni at 2.48 Å, 6 Y at 2.80–2.87 Å, 2 In at 2.93 Å
b) Cmmm, 100.7 Å³ per formula unit, relative energy 0 meV/atom; a = 3.909 Å, b = 14.029 Å, c = 3.673 Å
   Y (0.000, 0.136, 0.500): 6 Ni at 2.82–2.95 Å, 4 In at 3.29 Å, 7 Y at 3.67–3.91 Å
   In (0.500, 0.000, 0.000): 2 Ni at 2.79 Å, 8 Y at 3.29 Å
   Ni (0.500, 0.199, 0.000): 2 Ni at 2.43 Å, 1 In at 2.79 Å, 6 Y at 2.82–2.95 Å

LYIn2, L = Ce, Pm, Ho and Er, space group Fm-3m (No. 225) (±5 kJ/mol per atom)

| compound | a (Å) | volume per formula unit (Å³) | L–In distance (Å) | formation energy from the elements (kJ/mol) |
| --- | --- | --- | --- | --- |
| CeYIn2 | 7.590 | 109.3 | 3.29 | -226 |
| PmYIn2 | 7.518 | 106.2 | 3.26 | -232 |
| HoYIn2 | 7.420 | 102.1 | 3.21 | -227 |
| ErYIn2 | 7.405 | 101.5 | 3.21 | -223 |

Crystal structures (±0.05 eV per atom)

### Li2YIn
Space group Fm-3m (No. 225), 16 atoms in the conventional cell
Cell: a = 6.790 Å
Li ×8 at 0.7500 0.2500 0.2500
Y ×4 at 0.5000 0.5000 0.5000
In ×4 at 0.5000 0.0000 0.5000
Volume 78.3 Å³ per formula unit, formation energy -1.43 eV per formula unit

### Ca3ZnMnO6
Space group R-3c (No. 167), 66 atoms in the conventional cell
Cell: a = 9.099 Å, c = 10.565 Å
Ca ×18 at 0.6968 0.6667 0.4167
Mn ×6 at 0.6667 0.3333 0.3333
Zn ×6 at 0.6667 0.3333 0.5833
O ×36 at 0.4877 0.1794 0.2257
Volume 126.2 Å³ per formula unit, formation energy -29.73 eV per formula unit

### Ba4Cu6Y2O13
Space group Fmmm (No. 69), 100 atoms in the conventional cell
Cell: a = 7.632 Å, b = 7.779 Å, c = 23.446 Å
Ba ×16 at 0.2413 0.0000 0.9034
Y ×8 at 0.2500 0.0000 0.7500
Cu ×16 at 0.0000 0.2517 0.8196
Cu ×8 at 0.0000 0.7594 0.0000
O ×8 at 0.0000 0.0000 0.8124
O ×8 at 0.5000 0.0000 0.8092
O ×16 at 0.2500 0.2500 0.8104
O ×16 at 0.0000 0.2736 0.9234
O ×4 at 0.5000 0.0000 0.5000
Volume 348.0 Å³ per formula unit, formation energy -53.96 eV per formula unit

### IrH18B8C8P2Cl
Space group P-1 (No. 2), 304 atoms in the conventional cell
Cell: a = 9.043 Å, b = 17.060 Å, c = 22.597 Å, α = 89.96 °, β = 89.79 °, γ = 89.98 °
B: neighbours 1 to 5 B at 1.54–2.01 Å, 0 to 1 Ir at 1.98–2.21 Å, 0 to 2 C at 1.51–1.84 Å, 0 to 1 Cl at 1.80–1.82 Å
P: neighbours 3 C at 1.80 Å, 1 Ir at 2.27–2.32 Å
H: neighbours 1 C at 1.09 Å
Ir: neighbours 2 to 3 B at 1.98–2.21 Å, 1 C at 2.02–2.15 Å, 2 P at 2.27–2.32 Å
C: neighbours 0 to 1 C at 1.42–1.46 Å, 0 to 3 B at 1.51–1.84 Å, 0 to 1 Ir at 2.02–2.15 Å, 0 to 3 H at 1.09 Å, 0 to 1 P at 1.80 Å
Cl: neighbours 1 B at 1.80–1.82 Å
Volume 435.8 Å³ per formula unit, formation energy 5.34 eV per formula unit

### BiTaO5
Space group P2_1/c (No. 14), 28 atoms in the conventional cell
Cell: a = 5.446 Å, b = 9.486 Å, c = 9.013 Å, β = 120.50 °
Ta ×4 at 0.2435 0.4067 0.4905
Bi ×4 at 0.5371 0.9034 0.3735
O ×4 at 0.5903 0.9512 0.1483
O ×4 at 0.1414 0.9947 0.1564
O ×4 at 0.4500 0.7964 0.8022
O ×4 at 0.7124 0.4188 0.0052
O ×4 at 0.8772 0.7259 0.0763
Volume 100.3 Å³ per formula unit, formation energy -11.72 eV per formula unit

### CeH3O3
Space group P6_3/m (No. 176), 14 atoms in the conventional cell
Cell: a = 6.459 Å, c = 3.763 Å
Ce ×2 at 0.6667 0.3333 0.7500
H ×6 at 0.7251 0.8590 0.7500
O ×6 at 0.6083 0.6913 0.7500
Volume 68.0 Å³ per formula unit, formation energy -15.00 eV per formula unit

Polymorphs of Li2YIn (±3 kJ/mol)

a) F-43m, 87.8 Å³ per formula unit, energy above the lowest 29.8 kJ/mol
   Li: 4 In at 3.06 Å, 4 Li at 3.06 Å, 6 Y at 3.53 Å
   Li: 4 Y at 3.06 Å, 4 Li at 3.06 Å
   Y: 10 Li at 3.06–3.53 Å, 4 In at 3.06 Å
   In: 4 Y at 3.06 Å, 4 Li at 3.06 Å

b) Fm-3m, 78.3 Å³ per formula unit, energy above the lowest 0.0 kJ/mol
   Li: 4 In at 2.94 Å, 4 Y at 2.94 Å
   Y: 8 Li at 2.94 Å, 6 In at 3.40 Å
   In: 8 Li at 2.94 Å, 6 Y at 3.40 Å

Crystal structures (±5 kJ/mol per atom)

### Na2Y4In4SiS11O48
Space group P1 (No. 1), 210 atoms in the conventional cell
Cell: a = 8.742 Å, b = 15.149 Å, c = 23.528 Å, α = 90.18 °, β = 90.11 °, γ = 90.03 °
Na: neighbours 5 to 6 O at 2.26–2.72 Å
Y: neighbours 6 to 7 O at 2.06–3.17 Å
In: neighbours 6 O at 1.95–2.27 Å
Si: neighbours 4 O at 1.59–1.64 Å
S: neighbours 4 O at 1.45–1.50 Å
O: neighbours 0 to 1 S at 1.45–1.50 Å, 0 to 2 Y at 2.06–3.17 Å, 0 to 1 Na at 2.26–2.72 Å, 0 to 1 In at 1.95–2.27 Å, 0 to 1 Si at 1.59–1.64 Å
Volume 1038.7 Å³ per formula unit, formation energy -14443 kJ/mol

---

### Pb4TiN4
Space group C2/c (No. 15), 36 atoms in the conventional cell
Cell: a = 10.833 Å, b = 7.691 Å, c = 9.993 Å, β = 122.79 °
Ti ×4 at 0.5000 0.9503 0.7500; neighbours 4 N at 1.93 Å
Pb ×8 at 0.8081 0.4347 0.3678; neighbours 4 N at 2.37–2.93 Å
Pb ×8 at 0.4129 0.3495 0.5460; neighbours 3 N at 2.33–2.40 Å
N ×8 at 0.6614 0.1134 0.8564; neighbours 1 Ti at 1.94 Å, 4 Pb at 2.35–2.93 Å
N ×8 at 0.5305 0.8363 0.5976; neighbours 1 Ti at 1.93 Å, 3 Pb at 2.33–2.38 Å
Volume 175.0 Å³ per formula unit, formation energy 160 kJ/mol

AYIn2, A = Pr, Nd, Sm, Dy and Lu, space group Fm-3m (No. 225) (±0.05 eV per atom)

| compound | a (Å) | volume per formula unit (Å³) | A–In distance (Å) | formation energy from the elements (eV per formula unit) |
| --- | --- | --- | --- | --- |
| PrYIn2 | 7.560 | 108.0 | 3.27 | -2.43 |
| NdYIn2 | 7.539 | 107.1 | 3.26 | -2.42 |
| SmYIn2 | 7.509 | 105.8 | 3.25 | -2.40 |
| DyYIn2 | 7.436 | 102.8 | 3.22 | -2.34 |
| LuYIn2 | 7.367 | 100.0 | 3.19 | -2.16 |

Polymorphs of Zn3In2O6 (±7 meV/atom)

a) P1, 136.9 Å³ per formula unit, relative energy 1 meV/atom
   Zn: 4 to 5 O at 1.89–2.29 Å
   In: 5 to 6 O at 2.00–2.92 Å
   O: 0 to 4 Zn at 1.89–2.29 Å, 0 to 4 In at 2.00–2.92 Å

b) R3m, 138.3 Å³ per formula unit, relative energy 40 meV/atom
   Zn: 4 O at 1.94–2.04 Å
   In: 5 to 6 O at 1.96–2.21 Å
   O: 0 to 4 Zn at 1.94–2.04 Å, 0 to 3 In at 1.96–2.21 Å

c) P2_1/m, 136.3 Å³ per formula unit, relative energy 0 meV/atom
   Zn: 4 to 5 O at 1.93–2.26 Å
   In: 5 to 6 O at 2.00–2.76 Å
   O: 0 to 3 Zn at 1.93–2.26 Å, 1 to 4 In at 2.00–2.76 Å